Crystal structures (computed, ±5 kJ/mol per atom)

C2H10BN5O3
Space group P2_12_12_1 (No. 19), 84 atoms in the conventional cell
Cell: a = 6.754 Å, b = 9.566 Å, c = 10.769 Å
B ×4; neighbours 2 O at 1.45 Å, 2 N at 1.54 Å
H ×4; neighbours 1 N at 1.02 Å
H ×4; neighbours 1 N at 1.01 Å
H ×4; neighbours 1 O at 0.98 Å
H ×4; neighbours 1 O at 0.98 Å
H ×4; neighbours 1 N at 1.02 Å
H ×4; neighbours 1 N at 1.02 Å
H ×4; neighbours 1 N at 1.01 Å
H ×4; neighbours 1 N at 1.02 Å
H ×4; neighbours 1 O at 0.98 Å
H ×4; neighbours 1 O at 0.97 Å
C ×4; neighbours 3 N at 1.32–1.35 Å
C ×4; neighbours 3 N at 1.33–1.35 Å
N ×4; neighbours 1 H at 1.02 Å, 1 C at 1.32 Å, 1 B at 1.54 Å
N ×4; neighbours 2 C at 1.35 Å
N ×4; neighbours 1 H at 1.01 Å, 1 C at 1.33 Å, 1 B at 1.55 Å
N ×4; neighbours 2 H at 1.02 Å, 1 C at 1.35 Å
N ×4; neighbours 2 H at 1.01 Å, 1 C at 1.34 Å
O ×4; neighbours 1 H at 0.98 Å, 1 B at 1.45 Å
O ×4; neighbours 1 H at 0.98 Å, 1 B at 1.46 Å
O ×4; neighbours 2 H at 0.97 Å
Volume 173.9 Å³ per formula unit, formation energy -1389 kJ/mol

Na2CaP2O11
Space group Pc (No. 7), 32 atoms in the conventional cell
Cell: a = 5.832 Å, b = 8.333 Å, c = 9.914 Å, β = 103.40 °
Na ×2; neighbours 7 O at 2.25–2.72 Å
Na ×2; neighbours 5 O at 2.22–2.68 Å
Ca ×2; neighbours 6 O at 2.26–2.61 Å
P ×2; neighbours 4 O at 1.50–1.63 Å
P ×2; neighbours 4 O at 1.51–1.65 Å
O ×2; neighbours 1 P at 1.50 Å, 1 Ca at 2.27 Å
O ×2; neighbours 2 P at 1.63–1.65 Å, 1 Na at 2.34 Å
O ×2; neighbours 1 P at 1.52 Å, 1 Ca at 2.30 Å
O ×2; neighbours 1 P at 1.51 Å, 1 Na at 2.25 Å, 1 Ca at 2.26 Å
O ×2; neighbours 1 P at 1.52 Å, 1 Na at 2.30 Å, 1 Ca at 2.30 Å
O ×2; neighbours 1 P at 1.51 Å, 2 Na at 2.22–2.27 Å
O ×2; neighbours 1 P at 1.52 Å, 1 Na at 2.25 Å, 1 Ca at 2.35 Å
O ×2; neighbours 1 Na at 2.41 Å, 1 Ca at 2.61 Å
O ×2; neighbours 1 O at 1.20 Å, 1 Na at 2.72 Å
O ×2; neighbours 2 Na at 2.63–2.72 Å
O ×2; neighbours 1 O at 1.20 Å, 2 Na at 2.68–2.72 Å
Volume 234.4 Å³ per formula unit, formation energy -2632 kJ/mol

NaCeNb2O6
Space group Fm-3m (No. 225), 40 atoms in the conventional cell
Cell: a = 7.959 Å
Na ×4; neighbours 12 O at 2.81 Å
Ce ×4; neighbours 12 O at 2.81 Å
Nb ×8; neighbours 6 O at 1.99 Å
O ×24; neighbours 2 Nb at 1.99 Å, 2 Na at 2.81 Å, 2 Ce at 2.81 Å
Volume 126.0 Å³ per formula unit, formation energy -2780 kJ/mol
Same arrangement of atoms: KPrNb2O6, NaNdNb2O6, KEuNb2O6, BaSrMo2O6

K2I2O3
Space group Pc (No. 7), 14 atoms in the conventional cell
Cell: a = 5.954 Å, b = 5.475 Å, c = 11.612 Å, β = 119.20 °
K ×2; neighbours 4 O at 2.56–2.95 Å
K ×2; neighbours 4 O at 2.58–3.43 Å
I ×2; neighbours 1 O at 1.98 Å
I ×2; neighbours 3 O at 1.87–2.42 Å
O ×2; neighbours 2 I at 1.98–2.42 Å, 2 K at 2.56 Å
O ×2; neighbours 1 I at 1.87 Å, 4 K at 2.73–3.43 Å
O ×2; neighbours 1 I at 1.91 Å, 2 K at 2.62 Å
Volume 165.2 Å³ per formula unit, formation energy -636 kJ/mol

DyWB4
Space group Pbam (No. 55), 24 atoms in the conventional cell
Cell: a = 6.012 Å, b = 11.625 Å, c = 3.592 Å
Dy ×4; neighbours 14 B at 2.66–2.81 Å, 4 W at 3.08–3.12 Å, 5 Dy at 3.59–3.80 Å
B ×4; neighbours 3 B at 1.80–1.87 Å, 2 W at 2.35 Å, 4 Dy at 2.75–2.79 Å
B ×4; neighbours 3 B at 1.77–1.86 Å, 2 W at 2.37 Å, 4 Dy at 2.75–2.77 Å
B ×4; neighbours 3 B at 1.77 Å, 4 W at 2.36 Å, 2 Dy at 2.66 Å
B ×4; neighbours 3 B at 1.78–1.87 Å, 2 W at 2.39 Å, 4 Dy at 2.71–2.81 Å
W ×4; neighbours 10 B at 2.35–2.39 Å, 3 W at 2.51–3.59 Å, 4 Dy at 3.08–3.12 Å
Volume 62.8 Å³ per formula unit, formation energy -363 kJ/mol

Ni2ZnAl
Space group Imm2 (No. 44), 8 atoms in the conventional cell
Cell: a = 2.704 Å, b = 7.776 Å, c = 4.633 Å
Al ×2; neighbours 6 Ni at 2.47–2.51 Å, 4 Zn at 2.68 Å, 2 Al at 2.70 Å
Zn ×2; neighbours 6 Ni at 2.48–2.50 Å, 4 Al at 2.68 Å, 2 Zn at 2.70 Å
Ni ×4; neighbours 3 Al at 2.47–2.51 Å, 3 Zn at 2.48–2.50 Å, 6 Ni at 2.68–2.70 Å
Volume 48.7 Å³ per formula unit, formation energy -118 kJ/mol